# Crystal structures of Gd3InO6 (calculated, machine-learned potential, ±7 meV/atom)

1) R-3, 148.5 Å³ per formula unit, relative energy 0 meV/atom
   Gd: 6 O at 2.25–2.36 Å
   In: 6 O at 2.20 Å
   In: 6 O at 2.16 Å
   O: 1 In at 2.20 Å, 3 Gd at 2.25–2.36 Å
   O: 1 In at 2.16 Å, 3 Gd at 2.28–2.32 Å
2) Cmc2_1, 141.9 Å³ per formula unit, relative energy 24 meV/atom
   Gd: 7 O at 2.25–2.59 Å
   Gd: 7 O at 2.31–2.46 Å
   In: 5 O at 2.01–2.95 Å
   O: 4 Gd at 2.25–2.34 Å
   O: 1 In at 2.07 Å, 3 Gd at 2.29–2.46 Å
   O: 2 In at 2.08–2.95 Å, 4 Gd at 2.55–2.59 Å
   O: 1 In at 2.01 Å, 3 Gd at 2.36 Å

---

# Crystal structures of GdIr3 (±3 kJ/mol)

A) Pm-3m, 65.6 Å³ per formula unit, relative energy 86.0 kJ/mol; a = 4.033 Å
   Gd (0.000, 0.000, 0.000): 12 Ir at 2.85 Å, 6 Gd at 4.03 Å
   Ir (0.000, 0.500, 0.500): 8 Ir at 2.85 Å, 4 Gd at 2.85 Å
B) R-3m, 69.9 Å³ per formula unit, relative energy 0.0 kJ/mol; a = 5.277 Å, c = 26.081 Å
   Gd (0.667, 0.333, 0.194): 12 Ir at 3.04–3.28 Å, 4 Gd at 3.35–3.65 Å
   Gd (0.667, 0.333, 0.333): 18 Ir at 3.05–3.40 Å, 2 Gd at 3.65 Å
   Ir (0.666, 0.833, 0.251): 7 Ir at 2.62–2.68 Å, 5 Gd at 3.04–3.40 Å
   Ir (0.667, 0.333, 0.000): 9 Ir at 2.62–3.05 Å, 3 Gd at 3.05 Å
   Ir (0.333, 0.667, 0.167): 6 Ir at 2.68 Å, 6 Gd at 3.13 Å

---

# Relaxed crystal structures (±0.05 eV per atom)

NdGdIr2
Space group Fm-3m (No. 225), 16 atoms in the conventional cell
Cell: a = 6.915 Å
Nd ×4 at 0.5000 0.5000 0.5000; neighbours 8 Ir at 2.99 Å, 6 Gd at 3.46 Å, 12 Nd at 4.89 Å
Gd ×4 at 0.0000 0.0000 0.0000; neighbours 8 Ir at 2.99 Å, 6 Nd at 3.46 Å, 12 Gd at 4.89 Å
Ir ×8 at 0.2500 0.2500 0.2500; neighbours 4 Gd at 2.99 Å, 4 Nd at 2.99 Å, 6 Ir at 3.46 Å
Volume 82.7 Å³ per formula unit, formation energy -2.48 eV per formula unit

Ho3Er3MnBi2
Space group P-62m (No. 189), 9 atoms in the conventional cell
Cell: a = 8.156 Å, c = 4.195 Å
Ho ×3 at 0.7628 0.7628 0.0000; neighbours 2 Mn at 2.85 Å, 2 Bi at 3.18 Å, 4 Ho at 3.35–4.20 Å, 6 Er at 3.50–3.66 Å
Er ×3 at 0.3949 0.3949 0.5000; neighbours 1 Mn at 3.22 Å, 4 Bi at 3.27 Å, 6 Ho at 3.50–3.66 Å, 6 Er at 4.20–4.34 Å
Mn ×1 at 0.0000 0.0000 0.5000; neighbours 6 Ho at 2.85 Å, 3 Er at 3.22 Å
Bi ×2 at 0.6667 0.3333 0.0000; neighbours 3 Ho at 3.18 Å, 6 Er at 3.27 Å
Volume 241.7 Å³ per formula unit, formation energy -4.59 eV per formula unit

Sn6P3NO14
Space group Pbcn (No. 60), 96 atoms in the conventional cell
Cell: a = 7.066 Å, b = 19.042 Å, c = 12.116 Å
Sn ×8 at 0.6976 0.0583 0.6161; neighbours 3 O at 2.09–2.25 Å
Sn ×8 at 0.8416 0.0948 0.3490; neighbours 4 O at 2.04–2.37 Å
Sn ×8 at 0.4723 0.2042 0.5030; neighbours 3 O at 2.10–2.14 Å
P ×4 at 0.0000 0.2475 0.2500; neighbours 4 O at 1.54 Å
P ×8 at 0.8506 0.9197 0.4529; neighbours 4 O at 1.52–1.56 Å
N ×4 at 0.0000 0.2177 0.7500
O ×8 at 0.7835 0.9972 0.4656; neighbours 1 P at 1.56 Å, 2 Sn at 2.25–2.37 Å
O ×8 at 0.9860 0.0815 0.6285; neighbours 1 P at 1.52 Å, 1 Sn at 2.09 Å
O ×8 at 0.6707 0.1237 0.4769; neighbours 3 Sn at 2.04–2.10 Å
O ×8 at 0.0911 0.1075 0.4321; neighbours 1 P at 1.54 Å, 1 Sn at 2.04 Å
O ×8 at 0.8499 0.2020 0.3086; neighbours 1 P at 1.54 Å, 1 Sn at 2.10 Å
O ×8 at 0.5967 0.2070 0.6616; neighbours 1 P at 1.54 Å, 1 Sn at 2.11 Å
O ×8 at 0.3142 0.1248 0.5870; neighbours 1 P at 1.52 Å, 1 Sn at 2.14 Å
Volume 407.5 Å³ per formula unit, formation energy -39.76 eV per formula unit

PbVP2O8
Space group P2_12_12_1 (No. 19), 48 atoms in the conventional cell
Cell: a = 7.497 Å, b = 8.853 Å, c = 9.119 Å
V ×4 at 0.7853 0.2492 0.9956; neighbours 6 O at 1.61–2.19 Å
P ×4 at 0.6994 0.4701 0.2764; neighbours 4 O at 1.50–1.59 Å
P ×4 at 0.8031 0.0286 0.7236; neighbours 4 O at 1.50–1.59 Å
Pb ×4 at 0.9975 0.6849 0.0957; neighbours 8 O at 2.40–2.83 Å
O ×4 at 0.5015 0.5172 0.2322; neighbours 2 P at 1.59 Å
O ×4 at 0.9970 0.2466 0.9637; neighbours 2 V at 1.61–2.19 Å
O ×4 at 0.7942 0.4283 0.1342; neighbours 1 P at 1.52 Å, 1 V at 2.03 Å, 1 Pb at 2.76 Å
O ×4 at 0.7121 0.0749 0.8666; neighbours 1 P at 1.53 Å, 1 V at 2.02 Å, 1 Pb at 2.83 Å
O ×4 at 0.6945 0.3448 0.3873; neighbours 1 P at 1.50 Å, 2 Pb at 2.40–2.71 Å
O ×4 at 0.8070 0.1525 0.6110; neighbours 1 P at 1.50 Å, 2 Pb at 2.40–2.70 Å
O ×4 at 0.7864 0.1152 0.1707; neighbours 1 P at 1.52 Å, 1 V at 1.99 Å, 1 Pb at 2.75 Å
O ×4 at 0.7129 0.3863 0.8335; neighbours 1 P at 1.52 Å, 1 V at 1.99 Å, 1 Pb at 2.76 Å
Volume 151.3 Å³ per formula unit, formation energy -28.45 eV per formula unit

PrN3O15
Space group P-1 (No. 2), 38 atoms in the conventional cell
Cell: a = 7.785 Å, b = 8.162 Å, c = 9.232 Å, α = 85.67 °, β = 88.90 °, γ = 80.08 °
Pr ×2 at 0.2368 0.5960 0.9581; neighbours 9 O at 2.39–2.93 Å
N ×2 at 0.2804 0.8334 0.7264; neighbours 3 O at 1.19–1.29 Å
N ×2 at 0.4577 0.3659 0.7667; neighbours 3 O at 1.19–1.32 Å
N ×2 at 0.0868 0.2087 0.9217; neighbours 3 O at 1.19–1.32 Å
O ×2 at 0.2996 0.9308 0.6272; neighbours 1 N at 1.19 Å
O ×2 at 0.1317 0.7919 0.7607; neighbours 1 N at 1.29 Å, 1 Pr at 2.39 Å
O ×2 at 0.4070 0.7611 0.8091; neighbours 1 N at 1.29 Å, 1 Pr at 2.39 Å
O ×2 at 0.3085 0.4409 0.7316; neighbours 1 N at 1.25 Å, 1 Pr at 2.53 Å
O ×2 at 0.5039 0.3921 0.8987; neighbours 1 N at 1.32 Å, 2 Pr at 2.45–2.51 Å
O ×2 at 0.5543 0.2786 0.6916; neighbours 1 N at 1.19 Å
O ×2 at 0.0807 0.3539 0.9773; neighbours 1 N at 1.32 Å, 2 Pr at 2.49–2.50 Å
O ×2 at 0.2228 0.1291 0.8870; neighbours 1 N at 1.19 Å
O ×2 at 0.9406 0.1668 0.9108; neighbours 1 N at 1.25 Å, 1 Pr at 2.55 Å
O ×2 at 0.2708 0.0721 0.2021; neighbours 1 O at 1.21 Å
O ×2 at 0.9517 0.7247 0.4155; neighbours 1 O at 1.20 Å
O ×2 at 0.1951 0.4576 0.2563; neighbours 1 O at 1.20 Å, 1 Pr at 2.93 Å
O ×2 at 0.9450 0.1837 0.5699; neighbours 1 O at 1.20 Å
O ×2 at 0.2713 0.0745 0.3325; neighbours 1 O at 1.21 Å
O ×2 at 0.2714 0.4355 0.3703; neighbours 1 O at 1.20 Å
Volume 288.1 Å³ per formula unit, formation energy -12.33 eV per formula unit

CsCrAs2O7
Space group P2_1/c (No. 14), 44 atoms in the conventional cell
Cell: a = 7.867 Å, b = 10.057 Å, c = 8.627 Å, β = 105.94 °
Cs ×4 at 0.1779 0.1957 0.0438; neighbours 13 O at 2.93–4.05 Å
Cr ×4 at 0.7613 0.3994 0.7325; neighbours 6 O at 1.95–2.01 Å
As ×4 at 0.5679 0.1323 0.8132; neighbours 4 O at 1.65–1.76 Å
As ×4 at 0.8629 0.0886 0.6589; neighbours 4 O at 1.64–1.75 Å
O ×4 at 0.7039 0.1056 0.9941; neighbours 1 As at 1.65 Å, 1 Cr at 1.98 Å, 2 Cs at 3.21–3.75 Å
O ×4 at 0.3629 0.0760 0.7823; neighbours 1 As at 1.66 Å, 1 Cr at 2.01 Å, 2 Cs at 3.16–3.23 Å
O ×4 at 0.5571 0.2895 0.7464; neighbours 1 As at 1.68 Å, 1 Cr at 1.98 Å, 1 Cs at 3.02 Å
O ×4 at 0.6600 0.0371 0.6851; neighbours 2 As at 1.75 Å, 1 Cs at 3.31 Å
O ×4 at 0.8474 0.0801 0.4662; neighbours 1 As at 1.64 Å, 1 Cr at 1.95 Å, 2 Cs at 3.37–3.87 Å
O ×4 at 0.0144 0.9903 0.7764; neighbours 1 As at 1.66 Å, 1 Cr at 2.01 Å, 3 Cs at 3.08–4.05 Å
O ×4 at 0.9028 0.2395 0.7410; neighbours 1 As at 1.67 Å, 1 Cr at 1.95 Å, 2 Cs at 2.93–3.17 Å
Volume 164.1 Å³ per formula unit, formation energy -20.37 eV per formula unit

LaNbTeO6
Space group P-1 (No. 2), 36 atoms in the conventional cell
Cell: a = 6.756 Å, b = 7.408 Å, c = 10.715 Å, α = 79.57 °, β = 76.98 °, γ = 89.97 °
La ×2 at 0.7592 0.8605 0.4970; neighbours 8 O at 2.47–2.59 Å
La ×2 at 0.6679 0.7171 0.1566; neighbours 8 O at 2.42–2.58 Å
Nb ×2 at 0.8163 0.5451 0.8029; neighbours 6 O at 1.78–2.28 Å
Nb ×2 at 0.8281 0.0409 0.7995; neighbours 6 O at 1.77–2.38 Å
Te ×2 at 0.6699 0.2032 0.1999; neighbours 3 O at 1.86–1.90 Å
Te ×2 at 0.2612 0.6289 0.5025; neighbours 3 O at 1.88–1.91 Å
O ×2 at 0.5020 0.6012 0.7854; neighbours 1 Te at 1.86 Å, 1 Nb at 2.21 Å, 1 La at 2.53 Å
O ×2 at 0.0870 0.5007 0.7813; neighbours 1 Nb at 1.83 Å, 1 La at 2.43 Å
O ×2 at 0.1403 0.1839 0.2828; neighbours 2 Nb at 2.01–2.04 Å, 1 La at 2.56 Å
O ×2 at 0.6088 0.1281 0.3836; neighbours 1 Te at 1.90 Å, 2 La at 2.47–2.54 Å
O ×2 at 0.4693 0.3225 0.5946; neighbours 1 Te at 1.88 Å, 2 La at 2.52–2.58 Å
O ×2 at 0.2521 0.4335 0.0301; neighbours 1 Nb at 1.78 Å, 1 La at 2.42 Å
O ×2 at 0.1511 0.8483 0.4261; neighbours 1 Te at 1.91 Å, 1 Nb at 2.38 Å, 2 La at 2.56–2.59 Å
O ×2 at 0.1799 0.0542 0.0359; neighbours 1 Nb at 1.77 Å, 1 La at 2.44 Å
O ×2 at 0.1076 0.1124 0.7409; neighbours 1 Nb at 1.89 Å, 2 La at 2.48–2.52 Å
O ×2 at 0.5075 0.9791 0.8195; neighbours 1 Te at 1.88 Å, 1 Nb at 2.17 Å, 1 La at 2.57 Å
O ×2 at 0.7123 0.2846 0.8187; neighbours 2 Nb at 1.99–2.02 Å, 1 La at 2.52 Å
O ×2 at 0.8221 0.5415 0.5899; neighbours 1 Te at 1.90 Å, 1 Nb at 2.28 Å, 1 La at 2.47 Å
Volume 128.4 Å³ per formula unit, formation energy -24.12 eV per formula unit

Cs8MgSn8O12
Space group Pm (No. 6), 29 atoms in the conventional cell
Cell: a = 8.718 Å, b = 6.075 Å, c = 15.760 Å, β = 100.53 °
Cs ×1 at 0.4260 0.0000 0.3861; neighbours 7 O at 3.04–4.00 Å
Cs ×1 at 0.5779 0.5000 0.6162; neighbours 7 O at 3.04–3.91 Å
Cs ×1 at 0.8600 0.5000 0.1738; neighbours 6 O at 3.06–3.28 Å
Cs ×1 at 0.1409 0.0000 0.8281; neighbours 6 O at 3.08–3.29 Å
Cs ×1 at 0.5456 0.0000 0.1480; neighbours 3 O at 2.97 Å
Cs ×1 at 0.4574 0.5000 0.8430; neighbours 5 O at 2.93–3.98 Å
Cs ×1 at 0.1360 0.5000 0.4192; neighbours 3 O at 2.98–3.05 Å
Cs ×1 at 0.8640 0.0000 0.5874; neighbours 3 O at 2.97–3.04 Å
Mg ×1 at 0.2066 0.5000 0.0205
Sn ×1 at 0.1118 0.0000 0.1745; neighbours 3 O at 2.04–2.06 Å
Sn ×1 at 0.8912 0.5000 0.8305; neighbours 3 O at 2.04–2.05 Å
Sn ×1 at 0.6839 0.5000 0.3860; neighbours 3 O at 2.04 Å
Sn ×1 at 0.3184 0.0000 0.6136; neighbours 3 O at 2.04 Å
Sn ×1 at 0.8655 0.0000 0.3282; neighbours 3 O at 2.06 Å
Sn ×1 at 0.1273 0.5000 0.6711; neighbours 3 O at 2.05 Å
Sn ×1 at 0.3367 0.5000 0.2373; neighbours 3 O at 2.05–2.07 Å
Sn ×1 at 0.6649 0.0000 0.7713; neighbours 3 O at 2.05–2.07 Å
O ×2 at 0.7018 0.7519 0.3024; neighbours 2 Sn at 2.04–2.06 Å, 3 Cs at 2.97–3.31 Å
O ×2 at 0.2907 0.2519 0.6948; neighbours 2 Sn at 2.04–2.06 Å, 3 Cs at 2.93–3.35 Å
O ×2 at 0.1871 0.7464 0.2583; neighbours 2 Sn at 2.05 Å, 3 Cs at 3.04–3.28 Å
O ×2 at 0.8111 0.2476 0.7474; neighbours 2 Sn at 2.05 Å, 4 Cs at 3.04–3.98 Å
O ×1 at 0.8920 0.0000 0.2013; neighbours 2 Sn at 2.04–2.06 Å, 3 Cs at 2.98–3.07 Å
O ×1 at 0.1070 0.5000 0.7984; neighbours 2 Sn at 2.04 Å, 3 Cs at 3.01–3.08 Å
O ×1 at 0.4461 0.5000 0.3655; neighbours 2 Sn at 2.04–2.07 Å, 4 Cs at 2.98–3.91 Å
O ×1 at 0.5557 0.0000 0.6428; neighbours 2 Sn at 2.04–2.07 Å, 4 Cs at 2.97–4.00 Å
Volume 820.7 Å³ per formula unit, formation energy -44.34 eV per formula unit